Relaxed crystal structures (computed, from a machine-learned potential, ±0.03 eV/atom)

### SiO2
Space group P1 (No. 1), 12 atoms in the conventional cell
Cell: a = 4.959 Å, b = 4.975 Å, c = 8.255 Å, α = 91.22 °, β = 91.00 °, γ = 119.14 °
Si ×1 at 0.6384 0.3069 0.5623; neighbours 4 O at 1.60 Å
Si ×1 at 0.3641 0.6956 0.0633; neighbours 4 O at 1.60 Å
Si ×1 at 0.3014 0.6393 0.4371; neighbours 4 O at 1.60 Å
Si ×1 at 0.6963 0.3581 0.9373; neighbours 4 O at 1.60 Å
O ×1 at 0.5160 0.5511 0.5471; neighbours 2 Si at 1.61 Å
O ×1 at 0.6021 0.0519 0.0361; neighbours 2 Si at 1.60 Å
O ×1 at 0.0227 0.6271 0.0093; neighbours 2 Si at 1.61 Å
O ×1 at 0.9409 0.4035 0.4581; neighbours 2 Si at 1.61 Å
O ×1 at 0.7208 0.2881 0.7491; neighbours 2 Si at 1.60 Å
O ×1 at 0.3823 0.6269 0.2509; neighbours 2 Si at 1.60 Å
O ×1 at 0.4464 0.4731 0.9560; neighbours 2 Si at 1.61 Å
O ×1 at 0.3688 0.9784 0.4934; neighbours 2 Si at 1.61 Å
Volume 44.4 Å³ per formula unit, formation energy -3.173 eV/atom

### Si48O107
Space group P1 (No. 1), 155 atoms in the conventional cell
Cell: a = 17.158 Å, b = 17.173 Å, c = 17.176 Å, α = 90.03 °, β = 119.96 °, γ = 119.97 °
Si: neighbours 4 O at 1.60 Å
O: neighbours 0 to 2 Si at 1.60 Å
Volume 3581.5 Å³ per formula unit, formation energy -2.745 eV/atom

### SiO2
Space group P2_1/m (No. 11), 72 atoms in the conventional cell
Cell: a = 7.394 Å, b = 19.301 Å, c = 9.780 Å, β = 99.05 °
Si ×4 at 0.5192 0.3312 0.8875; neighbours 4 O at 1.60 Å
Si ×4 at 0.3128 0.4425 0.3421; neighbours 4 O at 1.60 Å
Si ×4 at 0.0897 0.8932 0.0182; neighbours 4 O at 1.60–1.61 Å
Si ×4 at 0.5994 0.9432 0.3338; neighbours 4 O at 1.60 Å
Si ×4 at 0.2819 0.1692 0.1182; neighbours 4 O at 1.60 Å
Si ×4 at 0.0570 0.0041 0.7888; neighbours 4 O at 1.59–1.61 Å
O ×4 at 0.4316 0.9959 0.2897; neighbours 2 Si at 1.61 Å
O ×2 at 0.3145 0.2500 0.1498; neighbours 2 Si at 1.60 Å
O ×4 at 0.4452 0.1285 0.7466; neighbours 2 Si at 1.60 Å
O ×4 at 0.8638 0.4547 0.0825; neighbours 2 Si at 1.61 Å
O ×2 at 0.4898 0.2500 0.8596; neighbours 2 Si at 1.60 Å
O ×4 at 0.2674 0.8466 0.0636; neighbours 2 Si at 1.60 Å
O ×4 at 0.6568 0.6272 0.7408; neighbours 2 Si at 1.60 Å
O ×4 at 0.9311 0.6556 0.9387; neighbours 2 Si at 1.61 Å
O ×4 at 0.2164 0.4771 0.7028; neighbours 2 Si at 1.59 Å
O ×4 at 0.0237 0.9262 0.1535; neighbours 2 Si at 1.61 Å
O ×4 at 0.1004 0.0358 0.3136; neighbours 2 Si at 1.61 Å
O ×4 at 0.6233 0.9280 0.4966; neighbours 2 Si at 1.60 Å
O ×4 at 0.5959 0.8562 0.9947; neighbours 2 Si at 1.61 Å
Volume 57.4 Å³ per formula unit, formation energy -3.156 eV/atom

---

Relaxed crystal structures (±0.7 kcal/mol per atom)

### SiO2
Space group C2 (No. 5), 48 atoms in the conventional cell
Cell: a = 14.540 Å, b = 4.732 Å, c = 11.496 Å, β = 123.13 °
Si ×4; neighbours 4 O at 1.60–1.65 Å
Si ×4; neighbours 4 O at 1.59–1.66 Å
Si ×4; neighbours 4 O at 1.58–1.65 Å
Si ×4; neighbours 4 O at 1.59–1.66 Å
O ×4; neighbours 2 Si at 1.66 Å
O ×4; neighbours 2 Si at 1.58–1.60 Å
O ×4; neighbours 2 Si at 1.65 Å
O ×4; neighbours 2 Si at 1.62 Å
O ×4; neighbours 2 Si at 1.63–1.65 Å
O ×4; neighbours 2 Si at 1.59 Å
O ×4; neighbours 2 Si at 1.61 Å
O ×4; neighbours 2 Si at 1.60 Å
Volume 41.4 Å³ per formula unit, formation energy -209 kcal/mol

---

### Si6O13
Space group P1 (No. 1), 38 atoms in the conventional cell
Cell: a = 7.429 Å, b = 9.921 Å, c = 10.227 Å, α = 109.39 °, β = 105.77 °, γ = 90.92 °
Si ×1; neighbours 4 O at 1.60–1.62 Å
Si ×1; neighbours 4 O at 1.60 Å
Si ×1; neighbours 4 O at 1.60 Å
Si ×1; neighbours 4 O at 1.60 Å
Si ×1; neighbours 4 O at 1.60 Å
Si ×1; neighbours 4 O at 1.60 Å
Si ×1; neighbours 4 O at 1.60 Å
Si ×1; neighbours 4 O at 1.60 Å
Si ×1; neighbours 4 O at 1.60–1.65 Å
Si ×1; neighbours 4 O at 1.60–1.65 Å
Si ×1; neighbours 4 O at 1.60–1.65 Å
Si ×1; neighbours 4 O at 1.60–1.65 Å
O ×1; neighbours 2 Si at 1.60 Å
O ×1; neighbours 2 Si at 1.60 Å
O ×1; neighbours 2 Si at 1.60 Å
O ×1; neighbours 2 Si at 1.60 Å
O ×1; neighbours 2 Si at 1.60 Å
O ×1; neighbours 2 Si at 1.60 Å
O ×1; neighbours 2 Si at 1.60 Å
O ×1; neighbours 2 Si at 1.60 Å
O ×1; neighbours 2 Si at 1.61 Å
O ×1; neighbours 2 Si at 1.60 Å
O ×1; neighbours 2 Si at 1.60 Å
O ×1; neighbours 2 Si at 1.61 Å
O ×1; neighbours 2 Si at 1.60 Å
O ×1; neighbours 2 Si at 1.61 Å
O ×1; neighbours 2 Si at 1.60 Å
O ×1; neighbours 2 Si at 1.60 Å
O ×1; neighbours 2 Si at 1.60 Å
O ×1; neighbours 2 Si at 1.60 Å
O ×1; neighbours 2 Si at 1.60 Å
O ×1; neighbours 2 Si at 1.60 Å
O ×1; neighbours 2 Si at 1.61 Å
O ×1; neighbours 2 Si at 1.61 Å
O ×1; neighbours 1 O at 1.48 Å, 1 Si at 1.65 Å
O ×1; neighbours 1 O at 1.47 Å, 1 Si at 1.65 Å
O ×1; neighbours 1 O at 1.47 Å, 1 Si at 1.65 Å
O ×1; neighbours 1 O at 1.48 Å, 1 Si at 1.65 Å
Volume 339.8 Å³ per formula unit, formation energy -1272 kcal/mol

---

### SiO2
Space group I4mm (No. 107), 24 atoms in the conventional cell
Cell: a = 8.713 Å, c = 4.979 Å
Si ×8; neighbours 4 O at 1.60 Å
O ×8; neighbours 2 Si at 1.60 Å
O ×8; neighbours 2 Si at 1.61 Å
Volume 47.2 Å³ per formula unit, formation energy -219 kcal/mol

---

### SiO2
Space group P6_422 (No. 181), 9 atoms in the conventional cell
Cell: a = 5.041 Å, c = 5.521 Å
Si ×3; neighbours 4 O at 1.60 Å
O ×6; neighbours 2 Si at 1.60 Å
Volume 40.5 Å³ per formula unit, formation energy -219 kcal/mol

---

### Si2O
Space group Amm2 (No. 38), 6 atoms in the conventional cell
Cell: a = 3.835 Å, b = 2.628 Å, c = 9.889 Å
Si ×2; neighbours 4 Si at 2.37–2.63 Å
Si ×2; neighbours 2 O at 1.64 Å, 4 Si at 2.37–2.63 Å
O ×2; neighbours 2 Si at 1.64 Å
Volume 49.8 Å³ per formula unit, formation energy -63 kcal/mol

---

### SiO2
Space group C2/m (No. 12), 60 atoms in the conventional cell
Cell: a = 12.898 Å, b = 13.570 Å, c = 9.122 Å, β = 134.99 °
Si ×8; neighbours 4 O at 1.60 Å
Si ×8; neighbours 4 O at 1.60 Å
Si ×4; neighbours 4 O at 1.60 Å
O ×8; neighbours 2 Si at 1.61 Å
O ×4; neighbours 2 Si at 1.61 Å
O ×4; neighbours 2 Si at 1.61 Å
O ×8; neighbours 2 Si at 1.61 Å
O ×8; neighbours 2 Si at 1.60 Å
O ×8; neighbours 2 Si at 1.60 Å
Volume 56.5 Å³ per formula unit, formation energy -218 kcal/mol

---

### SiO2
Space group Imm2 (No. 44), 288 atoms in the conventional cell
Cell: a = 19.880 Å, b = 20.140 Å, c = 13.353 Å
Si ×8; neighbours 4 O at 1.60 Å
Si ×8; neighbours 4 O at 1.60 Å
Si ×8; neighbours 4 O at 1.60 Å
Si ×8; neighbours 4 O at 1.60 Å
Si ×8; neighbours 4 O at 1.60 Å
Si ×8; neighbours 4 O at 1.60 Å
Si ×8; neighbours 4 O at 1.60 Å
Si ×8; neighbours 4 O at 1.60 Å
Si ×8; neighbours 4 O at 1.60 Å
Si ×8; neighbours 4 O at 1.60 Å
Si ×8; neighbours 4 O at 1.60 Å
Si ×8; neighbours 4 O at 1.60 Å
O ×8; neighbours 2 Si at 1.60 Å
O ×4; neighbours 2 Si at 1.60 Å
O ×8; neighbours 2 Si at 1.60 Å
O ×8; neighbours 2 Si at 1.60 Å
O ×4; neighbours 2 Si at 1.60 Å
O ×8; neighbours 2 Si at 1.60 Å
O ×8; neighbours 2 Si at 1.60 Å
O ×8; neighbours 2 Si at 1.60 Å
O ×8; neighbours 2 Si at 1.60 Å
O ×8; neighbours 2 Si at 1.60 Å
O ×8; neighbours 2 Si at 1.60 Å
O ×4; neighbours 2 Si at 1.61 Å
O ×8; neighbours 2 Si at 1.60 Å
O ×8; neighbours 2 Si at 1.61 Å
O ×8; neighbours 2 Si at 1.60 Å
O ×8; neighbours 2 Si at 1.61 Å
O ×4; neighbours 2 Si at 1.61 Å
O ×8; neighbours 2 Si at 1.61 Å
O ×8; neighbours 2 Si at 1.61 Å
O ×4; neighbours 2 Si at 1.60 Å
O ×8; neighbours 2 Si at 1.61 Å
O ×4; neighbours 2 Si at 1.60 Å
O ×4; neighbours 2 Si at 1.60 Å
O ×8; neighbours 2 Si at 1.61 Å
O ×8; neighbours 2 Si at 1.60 Å
O ×8; neighbours 2 Si at 1.60 Å
O ×8; neighbours 2 Si at 1.60 Å
O ×4; neighbours 2 Si at 1.61 Å
Volume 55.7 Å³ per formula unit, formation energy -218 kcal/mol

---

### SiO2
Space group P-31m (No. 162), 36 atoms in the conventional cell
Cell: a = 11.577 Å, c = 4.373 Å
Si ×12; neighbours 4 O at 1.61–1.63 Å
O ×6; neighbours 2 Si at 1.63 Å
O ×6; neighbours 2 Si at 1.62 Å
O ×6; neighbours 2 Si at 1.61 Å
O ×6; neighbours 2 Si at 1.62 Å
Volume 42.3 Å³ per formula unit, formation energy -211 kcal/mol